# Crystal structures of Sr2Cu3YO7 (computed, ±8 kJ/mol)

A) Pmmm, 160.5 Å³ per formula unit, relative energy 0.0 kJ/mol; a = 3.696 Å, b = 3.825 Å, c = 11.353 Å
   Sr (0.000, 0.500, 0.318): 10 O at 2.67–2.91 Å
   Y (0.000, 0.500, 0.000): 8 O at 2.35–2.37 Å
   Cu (0.500, 0.000, 0.500): 4 O at 1.84–1.91 Å
   Cu (0.500, 0.000, 0.149): 5 O at 1.87–2.14 Å
   O (0.000, 0.000, 0.124): 2 Cu at 1.87 Å, 2 Y at 2.37 Å, 2 Sr at 2.91 Å
   O (0.500, 0.000, 0.338): 2 Cu at 1.84–2.14 Å, 4 Sr at 2.67 Å
   O (0.500, 0.500, 0.500): 2 Cu at 1.91 Å, 4 Sr at 2.78 Å
   O (0.500, 0.500, 0.128): 2 Cu at 1.93 Å, 2 Y at 2.35 Å, 2 Sr at 2.83 Å

B) Ima2, 164.8 Å³ per formula unit, relative energy 41.2 kJ/mol; a = 22.935 Å, b = 5.348 Å, c = 5.374 Å
   Sr (0.349, 0.998, 0.016): 9 O at 2.41–2.81 Å
   Y (0.500, 0.500, 0.510): 8 O at 2.36–2.39 Å
   Cu (0.250, 0.438, 0.985): 4 O at 1.84–2.03 Å
   Cu (0.427, 0.001, 0.511): 5 O at 1.91–2.25 Å
   O (0.250, 0.091, 0.140): 2 Cu at 1.86–2.03 Å, 2 Sr at 2.41 Å
   O (0.437, 0.751, 0.260): 2 Cu at 1.91 Å, 2 Y at 2.38 Å, 2 Sr at 2.74–2.78 Å
   O (0.438, 0.250, 0.761): 2 Cu at 1.91 Å, 2 Y at 2.36 Å, 2 Sr at 2.79–2.81 Å
   O (0.329, 0.494, 0.017): 2 Cu at 1.84–2.25 Å, 4 Sr at 2.69–2.73 Å

# Crystal structures of Sr2CuB2O6 (±7 kJ/mol)

1) P2_1/c, 134.1 Å³ per formula unit, relative energy 0.0 kJ/mol; a = 5.703 Å, b = 8.790 Å, c = 6.001 Å, β = 117.0 °
   Sr: 8 O at 2.50–3.12 Å
   Cu: 4 O at 1.92 Å
   B: 3 O at 1.36–1.40 Å
   O: 1 B at 1.36–1.40 Å, 0 to 1 Cu at 1.92 Å, 2 to 3 Sr at 2.50–3.12 Å
2) Pnma, 137.4 Å³ per formula unit, relative energy 13.5 kJ/mol; a = 7.558 Å, b = 10.793 Å, c = 13.473 Å
   Sr: 8 to 10 O at 2.47–3.07 Å
   Cu: 4 to 6 O at 1.90–2.47 Å
   B: 3 O at 1.35–1.40 Å
   O: 1 B at 1.35–1.40 Å, 0 to 1 Cu at 1.90–2.47 Å, 2 to 4 Sr at 2.47–3.07 Å

# Crystal structures of Sr2CuBr2O2 (±5 kJ/mol)

1) Pm, 160.2 Å³ per formula unit, relative energy 248.0 kJ/mol
   Sr: 4 O at 2.36–2.53 Å, 2 Br at 3.41 Å
   Sr: 4 O at 2.54–2.57 Å, 3 Br at 3.14–3.84 Å
   Cu: 1 O at 1.84 Å, 3 Br at 2.35–2.48 Å
   Br: 1 Cu at 2.35 Å, 2 Sr at 3.14 Å
   Br: 2 Cu at 2.48 Å, 3 Sr at 3.41–3.84 Å
   O: 4 Sr at 2.36–2.55 Å
   O: 1 Cu at 1.84 Å, 4 Sr at 2.52–2.57 Å

2) I4/mmm, 134.9 Å³ per formula unit, relative energy 0.0 kJ/mol
   Sr: 4 O at 2.59 Å, 5 Br at 3.13–3.85 Å
   Cu: 4 O at 1.99 Å, 2 Br at 3.03 Å
   Br: 1 Cu at 3.03 Å, 5 Sr at 3.13–3.85 Å
   O: 2 Cu at 1.99 Å, 4 Sr at 2.59 Å